Relaxed crystal structure (calculated, ±0.7 kcal/mol per atom)

TlNbCl4O
Space group Pbca (No. 61), 56 atoms in the conventional cell
Cell: a = 7.881 Å, b = 14.822 Å, c = 12.369 Å
Nb ×8 at 0.6894 0.4098 0.2563; neighbours 2 O at 1.74–2.22 Å, 4 Cl at 2.38–2.41 Å
Tl ×8 at 0.0096 0.8437 0.8990; neighbours 8 Cl at 3.18–3.50 Å
Cl ×8 at 0.1412 0.9400 0.6829; neighbours 1 Nb at 2.38 Å, 2 Tl at 3.20–3.39 Å
Cl ×8 at 0.1329 0.1451 0.5669; neighbours 1 Nb at 2.38 Å, 2 Tl at 3.18–3.50 Å
Cl ×8 at 0.6832 0.4640 0.0749; neighbours 1 Nb at 2.38 Å, 2 Tl at 3.18–3.20 Å
Cl ×8 at 0.1529 0.2405 0.8133; neighbours 1 Nb at 2.41 Å, 2 Tl at 3.25–3.30 Å
O ×8 at 0.5900 0.5908 0.7639; neighbours 2 Nb at 1.74–2.22 Å
Volume 180.6 Å³ per formula unit, formation energy -267 kcal/mol